Cu3Se2Cl2O6 polymorphs (calculated, from a machine-learned potential, ±7 meV/atom)

A) P-1, 199.0 Å³ per formula unit, relative energy 0 meV/atom; a = 6.111 Å, b = 7.717 Å, c = 8.500 Å, α = 92.8 °, β = 95.5 °, γ = 92.7 °
   Cu: 3 to 5 O at 1.92–2.39 Å, 1 to 2 Cl at 2.22–2.75 Å
   Se: 3 O at 1.69–1.73 Å
   Cl: 2 Cu at 2.22–2.75 Å
   O: 1 Se at 1.69–1.73 Å, 2 Cu at 1.92–2.39 Å

B) C2/m, 194.4 Å³ per formula unit, relative energy 3 meV/atom; a = 8.856 Å, b = 6.198 Å, c = 7.573 Å, β = 110.8 °
   Cu: 4 O at 1.93–2.25 Å, 0 to 1 Cl at 2.23 Å
   Se: 3 O at 1.66–1.74 Å
   Cl: 1 Cu at 2.23 Å
   O: 1 Se at 1.66–1.74 Å, 2 Cu at 1.93–2.25 Å

* * *

Cu3Si polymorphs (±0.6 kcal/mol)

1) P6_3/mmc, 47.3 Å³ per formula unit, energy above the lowest 0.0 kcal/mol; a = 5.160 Å, c = 4.101 Å
   Cu (0.168, 0.336, 0.250): 4 Si at 2.53–2.58 Å, 8 Cu at 2.54–2.60 Å
   Si (0.333, 0.667, 0.750): 12 Cu at 2.53–2.58 Å

2) I4/mmm, 47.1 Å³ per formula unit, energy above the lowest 1.1 kcal/mol; a = 3.619 Å, c = 7.191 Å
   Cu (0.500, 0.000, 0.750): 4 Si at 2.55 Å, 8 Cu at 2.55 Å
   Cu (0.500, 0.500, 0.000): 8 Cu at 2.55 Å, 4 Si at 2.56 Å
   Si (0.000, 0.000, 0.000): 12 Cu at 2.55 Å

* * *

Cu3Sn polymorphs (±3 kJ/mol)

a) Cmcm, 55.9 Å³ per formula unit, energy above the lowest 0.1 kJ/mol; a = 5.474 Å, b = 47.444 Å, c = 4.304 Å
   Cu: 8 Cu at 2.58–2.89 Å, 4 Sn at 2.69–2.76 Å
   Sn: 12 Cu at 2.69–2.76 Å

b) P6_3/mmc, 56.0 Å³ per formula unit, energy above the lowest 0.0 kJ/mol; a = 5.493 Å, c = 4.284 Å
   Cu: 8 Cu at 2.59–2.90 Å, 4 Sn at 2.72–2.75 Å
   Sn: 12 Cu at 2.72–2.75 Å

c) Fm-3m, 56.1 Å³ per formula unit, energy above the lowest 16.6 kJ/mol; a = 6.077 Å
   Cu: 8 to 10 Cu at 2.63–3.04 Å, 4 to 6 Sn at 2.63–3.04 Å
   Sn: 14 Cu at 2.63–3.04 Å

d) Pmmn, 55.9 Å³ per formula unit, energy above the lowest 0.3 kJ/mol; a = 4.308 Å, b = 5.472 Å, c = 4.739 Å
   Cu: 8 Cu at 2.61–2.87 Å, 4 Sn at 2.69–2.75 Å
   Sn: 12 Cu at 2.69–2.75 Å

* * *

Cu3Te2O10 polymorphs (±10 kJ/mol)

1) P-1, 190.0 Å³ per formula unit, relative energy 0.0 kJ/mol
   Cu: 6 O at 1.96–2.41 Å
   Cu: 5 O at 1.83–2.37 Å
   Te: 6 O at 1.90–1.96 Å
   O: 2 Cu at 1.86–1.96 Å, 1 Te at 1.94 Å
   O: 3 Cu at 1.83–2.41 Å, 1 Te at 1.94 Å
   O: 2 Te at 1.93–1.96 Å
   O: 2 Cu at 1.89–1.97 Å, 1 Te at 1.95 Å
   O: 1 Cu at 1.84 Å, 1 Te at 1.90 Å
2) P-1, 186.0 Å³ per formula unit, relative energy 36.1 kJ/mol
   Cu: 6 O at 1.92–2.45 Å
   Cu: 6 O at 1.92–2.09 Å
   Te: 6 O at 1.85–2.02 Å
   O: 1 Te at 1.94 Å, 3 Cu at 2.00–2.45 Å
   O: 3 Cu at 1.95–2.09 Å, 1 Te at 2.02 Å
   O: 2 Te at 1.91–1.98 Å
   O: 2 Cu at 1.92–1.96 Å, 1 Te at 1.96 Å
   O: 1 Te at 1.85 Å, 1 Cu at 1.92 Å

* * *

Cu3TiO4 polymorphs (±5 kJ/mol)

a) P-3m1, 88.7 Å³ per formula unit, relative energy 193.2 kJ/mol
   Ti: 6 O at 2.02 Å
   Cu: 2 O at 1.80–1.87 Å
   Cu: 6 O at 2.00 Å
   O: 4 Cu at 1.80–2.00 Å
   O: 1 Cu at 1.87 Å, 3 Ti at 2.02 Å
b) P2/m, 91.1 Å³ per formula unit, relative energy 16.2 kJ/mol
   Ti: 6 O at 1.93–2.00 Å
   Cu: 2 O at 1.80 Å
   Cu: 2 O at 1.88 Å
   Cu: 6 O at 2.00–2.35 Å
   O: 3 Cu at 1.88–2.00 Å, 1 Ti at 2.00 Å
   O: 2 Cu at 1.80–2.35 Å, 2 Ti at 1.93 Å
c) Pnnm, 92.6 Å³ per formula unit, relative energy 0.0 kJ/mol
   Ti: 6 O at 1.94–1.99 Å
   Cu: 4 O at 1.97 Å
   Cu: 2 O at 1.83 Å
   O: 3 Cu at 1.84–1.97 Å, 1 Ti at 1.99 Å
   O: 1 Cu at 1.83 Å, 2 Ti at 1.94 Å

* * *

Cu3Zn polymorphs (±7 meV/atom)

1) P-6m2, 48.8 Å³ per formula unit, energy above the lowest 1 meV/atom
   Zn: 6 Zn at 2.59 Å, 6 Cu at 2.61 Å
   Cu: 12 Cu at 2.54–2.59 Å
   Cu: 9 Cu at 2.54–2.59 Å, 3 Zn at 2.61 Å

2) R-3m, 48.9 Å³ per formula unit, energy above the lowest 0 meV/atom
   Zn: 6 Zn at 2.60 Å, 6 Cu at 2.61 Å
   Cu: 9 Cu at 2.54–2.60 Å, 3 Zn at 2.61 Å
   Cu: 12 Cu at 2.54–2.60 Å